# Solid-state reactions, energies at 0 K (calculated)

Na2Te + BeI2 ⟶ 2 NaI + BeTe   -37 ± 4 kcal/mol
NaI + KF ⟶ NaF + KI   -11 ± 0.7 kcal/mol
2 ScCl3 + Nd2O3 ⟶ Sc2O3 + 2 NdCl3   -69 ± 5 kcal/mol
6 LiBr + Gd2Se3 ⟶ 3 Li2Se + 2 GdBr3   55 ± 12 kcal/mol

---

Cs2S + BaCl2 ⟶ 2 CsCl + BaS
Formation energies (eV): Cs2S -3.74; BaCl2 -8.97; CsCl -4.60; BaS -4.91.
ΔE = 2×(-4.60) + 1×(-4.91) − 1×(-3.74) − 1×(-8.97) = -1.40 ± 0.14 eV

Rb2Te + BaF2 ⟶ 2 RbF + BaTe
Formation energies (eV): Rb2Te -3.52; BaF2 -12.58; RbF -5.78; BaTe -4.20.
ΔE = 2×(-5.78) + 1×(-4.20) − 1×(-3.52) − 1×(-12.58) = 0.34 ± 0.18 eV

3 BeS + 2 LuCl3 ⟶ 3 BeCl2 + Lu2S3
Formation energies (eV): BeS -2.67; LuCl3 -9.88; BeCl2 -5.19; Lu2S3 -11.69.
ΔE = 3×(-5.19) + 1×(-11.69) − 3×(-2.67) − 2×(-9.88) = 0.51 ± 0.3 eV

2 Sc2Se3 + 3 ZrBr4 ⟶ 4 ScBr3 + 3 ZrSe2
Formation energies (eV): Sc2Se3 -9.85; ZrBr4 -7.22; ScBr3 -7.37; ZrSe2 -4.56.
ΔE = 4×(-7.37) + 3×(-4.56) − 2×(-9.85) − 3×(-7.22) = -1.80 ± 0.8 eV

3 Ag2O + 2 LaN ⟶ 2 Ag3N + La2O3
Formation energies (eV): Ag2O -0.361; LaN -2.821; Ag3N 3.303; La2O3 -18.572.
ΔE = 2×(3.303) + 1×(-18.572) − 3×(-0.361) − 2×(-2.821) ≈ -5.24 ± 0.4 eV

3 ZnBr2 + Y2Te3 ⟶ 3 ZnTe + 2 YBr3
Formation energies (eV): ZnBr2 -3.3207; Y2Te3 -8.4134; ZnTe -1.2143; YBr3 -8.6439.
ΔE = 3×(-1.2143) + 2×(-8.6439) − 3×(-3.3207) − 1×(-8.4134) ≈ -2.56 ± 0.4 eV

Ca3N2 + 3 ZnI2 ⟶ 3 CaI2 + Zn3N2
Formation energies (eV): Ca3N2 -4.22; ZnI2 -2.25; CaI2 -5.57; Zn3N2 -0.24.
ΔE = 3×(-5.57) + 1×(-0.24) − 1×(-4.22) − 3×(-2.25) = -5.98 ± 0.5 eV

MgCl2 + CdTe ⟶ MgTe + CdCl2
Formation energies (eV): MgCl2 -6.669990; CdTe -1.062640; MgTe -2.150660; CdCl2 -4.086960.
ΔE = 1×(-2.150660) + 1×(-4.086960) − 1×(-6.669990) − 1×(-1.062640) ≈ 1.50 ± 0.15 eV

---

2 Ag3N + 3 CaBr2 -> 6 AgBr + Ca3N2
Formation energies (kcal/mol): Ag3N 76.16; CaBr2 -160.57; AgBr -22.45; Ca3N2 -97.22.
ΔE = 6×(-22.45) + 1×(-97.22) − 2×(76.16) − 3×(-160.57) ≈ 97 ± 13 kcal/mol

3 SrTe + 2 GaCl3 -> 3 SrCl2 + Ga2Te3
Formation energies (kcal/mol): SrTe -93; GaCl3 -125; SrCl2 -200; Ga2Te3 -47.
ΔE = 3×(-200) + 1×(-47) − 3×(-93) − 2×(-125) = -118 ± 10 kcal/mol

2 CsBr + CaTe -> Cs2Te + CaBr2
Formation energies (kcal/mol): CsBr -96; CaTe -87; Cs2Te -85; CaBr2 -161.
ΔE = 1×(-85) + 1×(-161) − 2×(-96) − 1×(-87) = 33 ± 4 kcal/mol